Crystal structures (calculated, from a machine-learned potential, ±3 kJ/mol per atom)

Li7Co3Mn2O12
Space group P1 (No. 1), 24 atoms in the conventional cell
Cell: a = 4.950 Å, b = 5.617 Å, c = 7.423 Å, α = 100.97 °, β = 95.86 °, γ = 106.48 °
Li ×1 at 0.4956 0.9054 0.1624; neighbours 6 O at 1.97–2.14 Å
Li ×1 at 0.5062 0.2500 0.4958; neighbours 6 O at 1.98–2.12 Å
Li ×1 at 0.4960 0.5816 0.8452; neighbours 6 O at 2.02–2.15 Å
Li ×1 at 0.5066 0.4270 0.1613; neighbours 6 O at 2.02–2.15 Å
Li ×1 at 0.4931 0.7470 0.4931; neighbours 6 O at 1.94–2.14 Å
Li ×1 at 0.5017 0.0905 0.8426; neighbours 6 O at 1.96–2.16 Å
Li ×1 at 0.0025 0.5028 0.0047; neighbours 6 O at 1.99–2.07 Å
Mn ×1 at 0.9984 0.9973 0.0032; neighbours 6 O at 1.87–1.94 Å
Mn ×1 at 0.9991 0.1729 0.6687; neighbours 6 O at 1.85–1.94 Å
Co ×1 at 0.0012 0.3347 0.3310; neighbours 6 O at 1.88–1.95 Å
Co ×1 at 0.9997 0.6668 0.6677; neighbours 6 O at 1.90–1.93 Å
Co ×1 at 0.0010 0.8296 0.3311; neighbours 6 O at 1.89–1.94 Å
O ×1 at 0.7715 0.7272 0.0884; neighbours 1 Mn at 1.87 Å, 1 Co at 1.92 Å, 4 Li at 1.97–2.02 Å
O ×1 at 0.7809 0.0489 0.4231; neighbours 1 Mn at 1.91 Å, 2 Co at 1.94 Å, 3 Li at 2.05–2.14 Å
O ×1 at 0.7705 0.3737 0.7372; neighbours 1 Mn at 1.85 Å, 1 Co at 1.91 Å, 4 Li at 1.98–2.15 Å
O ×1 at 0.7739 0.2019 0.0913; neighbours 1 Mn at 1.89 Å, 1 Co at 1.90 Å, 4 Li at 2.01–2.11 Å
O ×1 at 0.7854 0.5507 0.4197; neighbours 3 Co at 1.90–1.92 Å, 3 Li at 2.07–2.12 Å
O ×1 at 0.7776 0.8850 0.7539; neighbours 1 Co at 1.93 Å, 2 Mn at 1.93 Å, 3 Li at 2.10–2.14 Å
O ×1 at 0.2211 0.1159 0.2443; neighbours 1 Mn at 1.89 Å, 2 Co at 1.93 Å, 3 Li at 2.09–2.15 Å
O ×1 at 0.2201 0.4500 0.5824; neighbours 1 Mn at 1.89 Å, 2 Co at 1.92–1.95 Å, 3 Li at 2.09–2.13 Å
O ×1 at 0.2254 0.7978 0.9089; neighbours 1 Mn at 1.89 Å, 1 Co at 1.90 Å, 4 Li at 2.00–2.08 Å
O ×1 at 0.2289 0.6205 0.2601; neighbours 2 Co at 1.88 Å, 4 Li at 1.94–2.09 Å
O ×1 at 0.2172 0.9510 0.5783; neighbours 2 Co at 1.92 Å, 1 Mn at 1.94 Å, 3 Li at 2.09–2.16 Å
O ×1 at 0.2263 0.2717 0.9056; neighbours 2 Mn at 1.88–1.94 Å, 4 Li at 1.96–2.11 Å
Volume 191.6 Å³ per formula unit, formation energy -4542 kJ/mol

Li5CoMn2O8
Space group C2/m (No. 12), 32 atoms in the conventional cell
Cell: a = 9.703 Å, b = 5.642 Å, c = 4.940 Å, β = 108.55 °
Li ×4 at 0.2520 0.0000 0.9951; neighbours 6 O at 1.96–2.11 Å
Li ×4 at 0.0000 0.2653 0.0000; neighbours 6 O at 2.05–2.16 Å
Li ×2 at 0.5000 0.0000 0.5000; neighbours 6 O at 1.98–2.01 Å
Mn ×4 at 0.2500 0.7500 0.5000; neighbours 6 O at 1.88–1.92 Å
Co ×2 at 0.0000 0.0000 0.5000; neighbours 6 O at 1.92 Å
O ×4 at 0.3631 0.0000 0.7251; neighbours 2 Mn at 1.91 Å, 4 Li at 1.96–2.05 Å
O ×8 at 0.1262 0.2388 0.7258; neighbours 1 Mn at 1.88 Å, 1 Co at 1.92 Å, 4 Li at 2.01–2.11 Å
O ×4 at 0.3686 0.5000 0.7205; neighbours 1 Co at 1.92 Å, 2 Mn at 1.92 Å, 3 Li at 2.09–2.16 Å
Volume 128.2 Å³ per formula unit, formation energy -3174 kJ/mol

Li2CoMnO4
Space group P-1 (No. 2), 8 atoms in the conventional cell
Cell: a = 2.892 Å, b = 4.910 Å, c = 4.986 Å, α = 107.90 °, β = 91.38 °, γ = 92.57 °
Li ×1 at 0.0000 0.5000 0.5000; neighbours 6 O at 2.06–2.28 Å
Li ×1 at 0.5000 0.0000 0.5000; neighbours 6 O at 2.06–2.09 Å
Mn ×1 at 0.5000 0.5000 0.0000; neighbours 6 O at 1.90–2.17 Å
Co ×1 at 0.0000 0.0000 0.0000; neighbours 6 O at 1.93–1.95 Å
O ×2 at 0.5230 0.2304 0.2149; neighbours 2 Co at 1.93–1.95 Å, 1 Mn at 1.94 Å, 3 Li at 2.06–2.28 Å
O ×2 at 0.9628 0.7533 0.2359; neighbours 2 Mn at 1.90–2.17 Å, 1 Co at 1.93 Å, 3 Li at 2.06–2.09 Å
Volume 67.3 Å³ per formula unit, formation energy -1505 kJ/mol

Li5CoMn2O8
Space group Cm (No. 8), 32 atoms in the conventional cell
Cell: a = 19.051 Å, b = 2.831 Å, c = 5.070 Å, β = 95.72 °
Li ×2 at 0.1027 0.5000 0.4143; neighbours 5 O at 1.90–2.32 Å
Li ×2 at 0.3933 0.0000 0.6122; neighbours 6 O at 1.99–2.35 Å
Li ×2 at 0.1130 0.0000 0.8852; neighbours 6 O at 1.90–2.27 Å
Li ×2 at 0.3895 0.5000 0.1168; neighbours 6 O at 1.88–2.41 Å
Li ×2 at 0.4983 0.5000 0.5047; neighbours 6 O at 2.03–2.08 Å
Mn ×2 at 0.2506 0.0000 0.2410; neighbours 6 O at 1.92–2.17 Å
Mn ×2 at 0.2501 0.5000 0.7389; neighbours 6 O at 1.90–1.93 Å
Co ×2 at 0.0004 0.5000 0.0061; neighbours 6 O at 1.84–1.93 Å
O ×2 at 0.2000 0.5000 0.0484; neighbours 3 Mn at 1.92 Å, 2 Li at 2.27 Å
O ×2 at 0.4419 0.0000 0.2818; neighbours 1 Co at 1.87 Å, 5 Li at 1.88–2.05 Å
O ×2 at 0.1921 0.0000 0.5856; neighbours 3 Mn at 1.91–2.16 Å, 3 Li at 2.24–2.32 Å
O ×2 at 0.4455 0.5000 0.8323; neighbours 4 Li at 1.88–2.03 Å, 2 Co at 1.92 Å
O ×2 at 0.0569 0.5000 0.7311; neighbours 1 Co at 1.84 Å, 5 Li at 1.90–2.08 Å
O ×2 at 0.3072 0.0000 0.8895; neighbours 3 Mn at 1.90–2.17 Å, 3 Li at 2.26–2.33 Å
O ×2 at 0.0561 0.0000 0.1804; neighbours 2 Co at 1.93 Å, 4 Li at 1.93–2.07 Å
O ×2 at 0.3024 0.5000 0.4316; neighbours 3 Mn at 1.93 Å, 3 Li at 2.35–2.41 Å
Volume 136.0 Å³ per formula unit, formation energy -2955 kJ/mol

Li2CoMnO4
Space group C2/m (No. 12), 32 atoms in the conventional cell
Cell: a = 9.558 Å, b = 2.805 Å, c = 10.194 Å, β = 96.93 °
Li ×2 at 0.0000 0.5000 0.0000; neighbours 6 O at 1.98–2.12 Å
Li ×4 at 0.4885 0.5000 0.2307; neighbours 6 O at 2.05–2.31 Å
Li ×2 at 0.0000 0.5000 0.5000; neighbours 6 O at 2.04–2.39 Å
Mn ×4 at 0.2372 0.5000 0.3645; neighbours 6 O at 1.92–2.30 Å, 2 Mn at 2.81 Å
Co ×4 at 0.2595 0.5000 0.8826; neighbours 6 O at 1.90–1.98 Å
O ×4 at 0.3767 0.0000 0.8288; neighbours 2 Co at 1.92 Å, 3 Li at 1.98–2.05 Å, 1 Mn at 2.13 Å
O ×4 at 0.3530 0.5000 0.0577; neighbours 3 Co at 1.90 Å, 3 Li at 2.06–2.12 Å
O ×4 at 0.3476 0.0000 0.2961; neighbours 2 Mn at 1.93 Å, 1 Co at 1.98 Å, 3 Li at 2.11–2.39 Å
O ×4 at 0.3716 0.5000 0.5679; neighbours 3 Mn at 1.92–2.30 Å, 3 Li at 2.04–2.31 Å
Volume 67.8 Å³ per formula unit, formation energy -1517 kJ/mol

Li7CoMn4O12
Space group C2/m (No. 12), 48 atoms in the conventional cell
Cell: a = 14.935 Å, b = 2.819 Å, c = 10.107 Å, β = 108.60 °
Li ×2 at 0.0000 0.0000 0.5000; neighbours 6 O at 2.04 Å
Li ×4 at 0.1575 0.0000 0.9034; neighbours 6 O at 1.99–2.35 Å
Li ×4 at 0.1655 0.0000 0.4223; neighbours 6 O at 1.96–2.26 Å
Li ×4 at 0.9978 0.5000 0.7408; neighbours 6 O at 2.09–2.15 Å
Mn ×4 at 0.1591 0.5000 0.6503; neighbours 6 O at 1.78–2.12 Å, 2 Mn at 2.82 Å
Mn ×4 at 0.6676 0.0000 0.1616; neighbours 6 O at 1.93–2.16 Å, 2 Mn at 2.82 Å
Co ×2 at 0.0000 0.0000 0.0000; neighbours 6 O at 1.92–1.95 Å
O ×4 at 0.0901 0.0000 0.6994; neighbours 2 Mn at 1.90 Å, 4 Li at 1.99–2.10 Å
O ×4 at 0.0868 0.0000 0.1906; neighbours 2 Mn at 1.94 Å, 1 Co at 1.95 Å, 3 Li at 2.15–2.26 Å
O ×4 at 0.7495 0.0000 0.8599; neighbours 3 Mn at 1.93–2.12 Å, 3 Li at 2.11–2.35 Å
O ×4 at 0.7602 0.0000 0.3749; neighbours 3 Mn at 1.92–2.16 Å, 3 Li at 2.00–2.16 Å
O ×4 at 0.9094 0.5000 0.5294; neighbours 1 Mn at 1.78 Å, 5 Li at 1.96–2.12 Å
O ×4 at 0.9274 0.5000 0.0460; neighbours 2 Co at 1.92 Å, 3 Li at 2.07–2.09 Å, 1 Mn at 2.13 Å
Volume 201.7 Å³ per formula unit, formation energy -4831 kJ/mol

Li9Co5Mn2O16
Space group Cm (No. 8), 64 atoms in the conventional cell
Cell: a = 12.297 Å, b = 2.813 Å, c = 14.888 Å, β = 91.29 °
Li ×2 at 0.3111 0.0000 0.9312; neighbours 6 O at 1.92–2.22 Å
Li ×2 at 0.4253 0.5000 0.7981; neighbours 6 O at 1.98–2.33 Å
Li ×2 at 0.0683 0.5000 0.6794; neighbours 6 O at 2.02–2.23 Å
Li ×2 at 0.1922 0.5000 0.0682; neighbours 6 O at 2.02–2.15 Å
Li ×2 at 0.0633 0.0000 0.1957; neighbours 6 O at 2.01–2.14 Å
Li ×2 at 0.4366 0.0000 0.3187; neighbours 6 O at 2.03–2.15 Å
Li ×2 at 0.1891 0.0000 0.5652; neighbours 6 O at 1.95–2.18 Å
Li ×2 at 0.3106 0.5000 0.4416; neighbours 6 O at 2.03–2.15 Å
Li ×2 at 0.2512 0.0000 0.7430; neighbours 6 O at 1.98–2.13 Å
Mn ×2 at 0.4987 0.5000 0.0030; neighbours 6 O at 1.90–1.94 Å, 2 Mn at 2.81 Å
Mn ×2 at 0.1299 0.5000 0.8714; neighbours 6 O at 1.76–2.05 Å, 2 Mn at 2.81 Å
Co ×2 at 0.3720 0.5000 0.6240; neighbours 6 O at 1.83–1.96 Å
Co ×2 at 0.4999 0.0000 0.4986; neighbours 6 O at 1.90–1.93 Å
Co ×2 at 0.1245 0.0000 0.3745; neighbours 6 O at 1.90–1.93 Å
Co ×2 at 0.2506 0.5000 0.2516; neighbours 6 O at 1.90–1.93 Å
Co ×2 at 0.3764 0.0000 0.1291; neighbours 6 O at 1.89–1.94 Å
O ×2 at 0.4739 0.0000 0.9176; neighbours 3 Mn at 1.92–2.05 Å, 3 Li at 2.02–2.33 Å
O ×2 at 0.0936 0.0000 0.7938; neighbours 2 Mn at 1.87 Å, 4 Li at 2.07–2.23 Å
O ×2 at 0.2277 0.5000 0.6511; neighbours 1 Co at 1.83 Å, 5 Li at 1.95–2.02 Å
O ×2 at 0.3532 0.5000 0.0423; neighbours 1 Mn at 1.90 Å, 2 Co at 1.93 Å, 3 Li at 2.02–2.22 Å
O ×2 at 0.2295 0.0000 0.1646; neighbours 3 Co at 1.89–1.93 Å, 3 Li at 2.05–2.11 Å
O ×2 at 0.1027 0.5000 0.2874; neighbours 3 Co at 1.91–1.93 Å, 3 Li at 2.01–2.11 Å
O ×2 at 0.3532 0.0000 0.5358; neighbours 3 Co at 1.90–1.93 Å, 3 Li at 2.05–2.07 Å
O ×2 at 0.4770 0.5000 0.4117; neighbours 3 Co at 1.91–1.93 Å, 3 Li at 2.03–2.10 Å
O ×2 at 0.1467 0.0000 0.9652; neighbours 3 Mn at 1.92–1.99 Å, 3 Li at 2.10–2.15 Å
O ×2 at 0.2700 0.5000 0.8493; neighbours 1 Mn at 1.76 Å, 5 Li at 1.92–2.13 Å
O ×2 at 0.4057 0.0000 0.7058; neighbours 2 Co at 1.90 Å, 4 Li at 1.98–2.05 Å
O ×2 at 0.0264 0.5000 0.0907; neighbours 1 Co at 1.94 Å, 2 Mn at 1.94 Å, 3 Li at 2.07–2.14 Å
O ×2 at 0.3986 0.5000 0.2136; neighbours 3 Co at 1.90–1.92 Å, 3 Li at 2.05–2.15 Å
O ×2 at 0.2724 0.0000 0.3364; neighbours 3 Co at 1.90 Å, 3 Li at 2.04–2.15 Å
O ×2 at 0.0224 0.0000 0.5831; neighbours 3 Co at 1.90–1.96 Å, 3 Li at 2.07 Å
O ×2 at 0.1469 0.5000 0.4584; neighbours 3 Co at 1.90–1.92 Å, 3 Li at 2.03–2.18 Å
Volume 257.4 Å³ per formula unit, formation energy -5785 kJ/mol

Li7CoMn4O12
Space group P1 (No. 1), 24 atoms in the conventional cell
Cell: a = 4.920 Å, b = 5.689 Å, c = 7.730 Å, α = 78.86 °, β = 79.94 °, γ = 73.46 °
Li ×1 at 0.5081 0.3324 0.1649; neighbours 6 O at 2.05–2.14 Å
Li ×1 at 0.9831 0.8350 0.6653; neighbours 6 O at 1.99–2.18 Å
Li ×1 at 0.9844 0.1662 0.3561; neighbours 6 O at 2.05–2.46 Å
Li ×1 at 0.5138 0.6620 0.8249; neighbours 6 O at 1.98–2.13 Å
Li ×1 at 0.4640 0.0039 0.5236; neighbours 5 O at 2.00–2.06 Å
Li ×1 at 0.0267 0.4998 0.9719; neighbours 5 O at 2.00–2.12 Å
Li ×1 at 0.9918 0.3368 0.6697; neighbours 6 O at 2.02–2.13 Å
Mn ×1 at 0.0129 0.0048 0.9839; neighbours 6 O at 1.84–2.02 Å
Mn ×1 at 0.4901 0.4982 0.5156; neighbours 6 O at 1.85–2.03 Å, 1 Mn at 2.81 Å
Mn ×1 at 0.5055 0.8320 0.1624; neighbours 6 O at 1.90–2.21 Å
Mn ×1 at 0.9969 0.6611 0.3420; neighbours 6 O at 1.88–2.22 Å, 1 Mn at 2.81 Å
Co ×1 at 0.5081 0.1667 0.8290; neighbours 6 O at 1.90–1.97 Å
O ×1 at 0.7623 0.3073 0.9178; neighbours 1 Mn at 1.85 Å, 1 Co at 1.94 Å, 4 Li at 2.05–2.10 Å
O ×1 at 0.2383 0.8159 0.4242; neighbours 3 Mn at 1.91–2.21 Å, 3 Li at 2.05 Å
O ×1 at 0.2725 0.1500 0.0622; neighbours 2 Mn at 1.93 Å, 1 Co at 1.97 Å, 3 Li at 2.07–2.46 Å
O ×1 at 0.7202 0.6635 0.5808; neighbours 2 Mn at 1.85–2.09 Å, 4 Li at 1.98–2.08 Å
O ×1 at 0.7765 0.9799 0.2256; neighbours 3 Mn at 1.94–2.02 Å, 2 Li at 2.08–2.14 Å
O ×1 at 0.2789 0.4826 0.7392; neighbours 1 Mn at 1.86 Å, 1 Co at 1.90 Å, 4 Li at 2.00–2.16 Å
O ×1 at 0.2473 0.3535 0.4171; neighbours 2 Mn at 1.88–1.95 Å, 4 Li at 2.05–2.14 Å
O ×1 at 0.7715 0.8522 0.9089; neighbours 2 Mn at 1.88–2.16 Å, 1 Co at 1.95 Å, 3 Li at 1.99–2.13 Å
O ×1 at 0.7128 0.1848 0.5940; neighbours 1 Mn at 1.86 Å, 1 Co at 1.92 Å, 4 Li at 2.00–2.09 Å
O ×1 at 0.2595 0.6881 0.0774; neighbours 3 Mn at 1.90–2.22 Å, 3 Li at 2.10–2.13 Å
O ×1 at 0.2476 0.0095 0.7699; neighbours 1 Mn at 1.84 Å, 1 Co at 1.92 Å, 4 Li at 2.01–2.18 Å
O ×1 at 0.7274 0.5137 0.2734; neighbours 3 Mn at 1.95–2.03 Å, 2 Li at 2.05–2.07 Å
Volume 201.8 Å³ per formula unit, formation energy -4873 kJ/mol

* * *

### Li9Co5Mn2O16
Space group Cm (No. 8), 64 atoms in the conventional cell
Cell: a = 9.710 Å, b = 5.621 Å, c = 9.511 Å, β = 99.64 °
Li ×4 at 0.3792 0.7675 0.7661
Li ×4 at 0.6209 0.2385 0.2335
Li ×2 at 0.1284 0.0000 0.7626
Li ×2 at 0.8731 0.0000 0.2367
Li ×2 at 0.6193 0.0000 0.7682
Li ×2 at 0.3789 0.0000 0.2322
Li ×2 at 0.5001 0.0000 0.0005
Mn ×2 at 0.9998 0.0000 0.9996
Mn ×2 at 0.7503 0.0000 0.5004
Co ×2 at 0.2499 0.0000 0.5002
Co ×4 at 0.7500 0.2499 0.9999
Co ×4 at 0.5000 0.2502 0.5000
O ×4 at 0.5659 0.7371 0.8855
O ×4 at 0.3148 0.7492 0.3920
O ×2 at 0.3068 0.0000 0.8856
O ×2 at 0.0661 0.0000 0.3939
O ×2 at 0.8155 0.0000 0.8892
O ×2 at 0.5661 0.0000 0.3907
O ×4 at 0.6851 0.2477 0.6084
O ×4 at 0.4340 0.2628 0.1141
O ×2 at 0.9333 0.0000 0.6079
O ×2 at 0.6933 0.0000 0.1145
O ×2 at 0.4346 0.0000 0.6081
O ×2 at 0.1844 0.0000 0.1104
Volume 255.9 Å³ per formula unit, formation energy -5853 kJ/mol

### Li9Co5Mn2O16
Space group C2/m (No. 12), 64 atoms in the conventional cell
Cell: a = 14.951 Å, b = 2.815 Å, c = 12.460 Å, β = 91.75 °
Li ×4 at 0.4430 0.0000 0.3343
Li ×4 at 0.1827 0.5000 0.0664
Li ×4 at 0.3137 0.5000 0.4423
Li ×4 at 0.4366 0.5000 0.8015
Li ×2 at 0.0000 0.0000 0.5000
Mn ×4 at 0.3727 0.5000 0.1303
Co ×4 at 0.2462 0.0000 0.2524
Co ×4 at 0.3777 0.0000 0.6204
Co ×2 at 0.0000 0.5000 0.0000
O ×4 at 0.4551 0.0000 0.1613
O ×4 at 0.0998 0.5000 0.5208
O ×4 at 0.2134 0.5000 0.8953
O ×4 at 0.3323 0.5000 0.2741
O ×4 at 0.4595 0.5000 0.6516
O ×4 at 0.0976 0.0000 0.0164
O ×4 at 0.2096 0.0000 0.3949
O ×4 at 0.3385 0.0000 0.7727
Volume 262.1 Å³ per formula unit, formation energy -5677 kJ/mol